# Relaxed crystal structures (calculated, from a machine-learned potential, ±5 kJ/mol per atom)

### CoP2O4
Space group P2/c (No. 13), 14 atoms in the conventional cell
Cell: a = 5.328 Å, b = 7.804 Å, c = 6.387 Å, β = 90.59 °
Co ×2 at 0.0000 0.0000 0.0000; neighbours 6 O at 1.99–2.17 Å
P ×2 at 0.0000 0.3592 0.7500; neighbours 2 O at 1.51 Å
P ×2 at 0.5000 0.8506 0.7500; neighbours 2 O at 1.52 Å
O ×4 at 0.7318 0.9639 0.7468; neighbours 1 P at 1.52 Å, 2 Co at 2.16 Å
O ×4 at 0.0008 0.7486 0.4469; neighbours 1 P at 1.51 Å, 1 Co at 1.99 Å
Volume 132.8 Å³ per formula unit, formation energy -1048 kJ/mol

### CdInGaS4
Space group P3m1 (No. 156), 7 atoms in the conventional cell
Cell: a = 3.969 Å, c = 12.366 Å
Cd ×1 at 0.6667 0.3333 0.5450; neighbours 4 S at 2.48–2.51 Å
In ×1 at 0.0000 0.0000 0.8316; neighbours 5 S at 2.46–3.23 Å
Ga ×1 at 0.0000 0.0000 0.2595; neighbours 4 S at 2.06–2.52 Å
S ×1 at 0.6667 0.3333 0.3443; neighbours 1 Cd at 2.48 Å, 3 Ga at 2.52 Å
S ×1 at 0.3333 0.6667 0.9031; neighbours 3 In at 2.46 Å
S ×1 at 0.0000 0.0000 0.6286; neighbours 1 In at 2.51 Å, 3 Cd at 2.51 Å
S ×1 at 0.0000 0.0000 0.0930; neighbours 1 Ga at 2.06 Å, 1 In at 3.23 Å
Volume 168.7 Å³ per formula unit, formation energy -318 kJ/mol

### TlNb6Cl15
Space group Pmma (No. 51), 88 atoms in the conventional cell
Cell: a = 17.767 Å, b = 13.380 Å, c = 9.252 Å
Nb ×4 at 0.3932 0.0000 0.0799; neighbours 5 Cl at 2.43–2.73 Å, 2 Nb at 2.89 Å
Nb ×8 at 0.9709 0.8906 0.1482; neighbours 5 Cl at 2.43–2.63 Å, 1 Nb at 2.89 Å
Nb ×8 at 0.8328 0.6099 0.3331; neighbours 5 Cl at 2.44–2.63 Å, 1 Nb at 2.89 Å
Nb ×2 at 0.7500 0.5000 0.5515; neighbours 5 Cl at 2.47–2.60 Å
Nb ×2 at 0.7500 0.5000 0.1162; neighbours 5 Cl at 2.44–2.62 Å, 4 Nb at 2.89 Å
Tl ×4 at 0.7500 0.7548 0.8193; neighbours 10 Cl at 3.22–3.41 Å
Cl ×8 at 0.9362 0.7503 0.3358; neighbours 2 Nb at 2.63 Å
Cl ×8 at 0.8390 0.8750 0.0805; neighbours 2 Nb at 2.43 Å, 1 Tl at 3.31 Å
Cl ×8 at 0.8492 0.6258 0.5953; neighbours 2 Nb at 2.45–2.47 Å, 1 Tl at 3.22 Å
Cl ×4 at 0.9310 0.0000 0.3460; neighbours 2 Nb at 2.45 Å
Cl ×4 at 0.7500 0.7557 0.3450; neighbours 2 Nb at 2.44 Å
Cl ×4 at 0.9429 0.5000 0.3304; neighbours 2 Nb at 2.45 Å
Cl ×2 at 0.7500 0.0000 0.8141; neighbours 2 Nb at 2.73 Å, 2 Tl at 3.28 Å
Cl ×2 at 0.7500 0.5000 0.8329; neighbours 2 Nb at 2.60–2.62 Å, 2 Tl at 3.41 Å
Cl ×8 at 0.4066 0.8726 0.2700; neighbours 2 Nb at 2.46 Å, 1 Tl at 3.30 Å
Cl ×8 at 0.8467 0.6255 0.0711; neighbours 2 Nb at 2.44 Å, 1 Tl at 3.37 Å
Cl ×4 at 0.0000 0.7452 0.0000; neighbours 2 Nb at 2.44 Å
Volume 549.9 Å³ per formula unit, formation energy -3079 kJ/mol

### LaPt2Si2
Space group I4/mmm (No. 139), 10 atoms in the conventional cell
Cell: a = 4.303 Å, c = 9.871 Å
La ×2 at 0.0000 0.0000 0.0000; neighbours 8 Si at 3.27 Å, 10 Pt at 3.33–3.57 Å, 4 La at 4.30 Å
Si ×4 at 0.0000 0.5000 0.7500; neighbours 4 Pt at 2.42 Å, 4 La at 3.27 Å
Pt ×4 at 0.0000 0.0000 0.6382; neighbours 4 Si at 2.42 Å, 1 Pt at 2.73 Å, 5 La at 3.33–3.57 Å
Volume 91.4 Å³ per formula unit, formation energy -503 kJ/mol

### LiMn3O5F
Space group P1 (No. 1), 10 atoms in the conventional cell
Cell: a = 4.834 Å, b = 4.981 Å, c = 5.254 Å, α = 62.53 °, β = 89.89 °, γ = 63.42 °
Li ×1 at 0.9025 0.2433 0.6067; neighbours 1 F at 1.88 Å, 4 O at 1.95–2.23 Å
Mn ×1 at 0.1269 0.7322 0.4360; neighbours 5 O at 1.88–2.08 Å, 1 F at 2.44 Å, 1 Mn at 2.73 Å
Mn ×1 at 0.6611 0.6693 0.9842; neighbours 5 O at 1.84–1.94 Å, 1 F at 1.93 Å, 1 Mn at 2.78 Å
Mn ×1 at 0.3309 0.3184 0.0408; neighbours 5 O at 1.89–2.03 Å, 1 F at 2.23 Å, 2 Mn at 2.73–2.78 Å
O ×1 at 0.4069 0.8460 0.2092; neighbours 3 Mn at 1.91–1.94 Å
O ×1 at 0.2966 0.7671 0.7487; neighbours 3 Mn at 1.89–1.97 Å, 1 Li at 2.04 Å
O ×1 at 0.9457 0.5152 0.7604; neighbours 3 Mn at 1.91–2.00 Å, 1 Li at 1.95 Å
O ×1 at 0.0262 0.5371 0.2439; neighbours 3 Mn at 1.88–2.03 Å, 1 Li at 2.08 Å
O ×1 at 0.7216 0.2289 0.2260; neighbours 3 Mn at 1.84–2.08 Å, 1 Li at 2.23 Å
F ×1 at 0.5815 0.1423 0.7441; neighbours 1 Li at 1.88 Å, 3 Mn at 1.93–2.44 Å
Volume 97.0 Å³ per formula unit, formation energy -2048 kJ/mol

### Be3Al2Si6O18
Space group P6/mcc (No. 192), 58 atoms in the conventional cell
Cell: a = 9.187 Å, c = 9.173 Å
Be ×6 at 0.0000 0.5000 0.2500; neighbours 4 O at 1.65 Å
Al ×4 at 0.3333 0.6667 0.2500; neighbours 6 O at 1.90 Å
Si ×12 at 0.8841 0.2721 0.0000; neighbours 4 O at 1.59–1.62 Å
O ×12 at 0.0737 0.7631 0.5000; neighbours 2 Si at 1.59 Å
O ×24 at 0.6463 0.1455 0.6454; neighbours 1 Si at 1.62 Å, 1 Be at 1.65 Å, 1 Al at 1.90 Å
Volume 335.2 Å³ per formula unit, formation energy -9072 kJ/mol


# Relaxed crystal structures (±0.05 eV/atom)

Li3Sr3La5O12
Space group Pm (No. 6), 23 atoms in the conventional cell
Cell: a = 6.848 Å, b = 3.561 Å, c = 13.476 Å, β = 90.24 °
Sr ×1 at 0.9046 0.5000 0.7824; neighbours 7 O at 2.50–2.80 Å
Sr ×1 at 0.4265 0.5000 0.7317; neighbours 7 O at 2.49–2.93 Å
Sr ×1 at 0.5885 0.0000 0.2830; neighbours 8 O at 2.48–3.23 Å
Li ×1 at 0.1301 0.0000 0.6378; neighbours 4 O at 1.90–2.11 Å
Li ×1 at 0.8744 0.5000 0.3654; neighbours 4 O at 1.91–2.04 Å
Li ×1 at 0.3829 0.5000 0.1337; neighbours 4 O at 1.89–2.01 Å
La ×1 at 0.2525 0.0000 0.9553; neighbours 7 O at 2.37–2.63 Å
La ×1 at 0.7445 0.0000 0.5422; neighbours 7 O at 2.29–2.73 Å
La ×1 at 0.2551 0.5000 0.4606; neighbours 7 O at 2.37–2.62 Å
La ×1 at 0.0857 0.0000 0.2125; neighbours 8 O at 2.47–3.22 Å
La ×1 at 0.7424 0.5000 0.0300; neighbours 7 O at 2.35–2.72 Å
O ×1 at 0.8857 0.0000 0.9425; neighbours 3 La at 2.35–2.52 Å, 2 Sr at 2.80 Å
O ×1 at 0.4665 0.5000 0.9158; neighbours 3 La at 2.37–2.43 Å, 1 Sr at 2.49 Å
O ×1 at 0.1812 0.0000 0.7768; neighbours 1 Li at 1.90 Å, 1 La at 2.45 Å, 4 Sr at 2.52–2.60 Å
O ×1 at 0.6913 0.0000 0.7100; neighbours 1 La at 2.29 Å, 4 Sr at 2.50–2.56 Å
O ×1 at 0.9931 0.5000 0.5898; neighbours 2 Li at 2.11 Å, 3 La at 2.50–2.54 Å, 1 Sr at 2.67 Å
O ×1 at 0.3681 0.0000 0.5612; neighbours 1 Li at 1.93 Å, 3 La at 2.37–2.59 Å, 2 Sr at 2.93 Å
O ×1 at 0.6269 0.5000 0.4309; neighbours 1 Li at 1.91 Å, 3 La at 2.46–2.58 Å, 2 Sr at 2.68 Å
O ×1 at 0.0096 0.0000 0.3918; neighbours 2 Li at 2.04 Å, 4 La at 2.47–2.73 Å, 1 Sr at 3.23 Å
O ×1 at 0.3084 0.5000 0.2755; neighbours 1 Li at 1.98 Å, 3 La at 2.49–2.52 Å, 2 Sr at 2.62 Å
O ×1 at 0.8275 0.5000 0.2230; neighbours 1 Li at 1.94 Å, 3 La at 2.51–2.66 Å, 2 Sr at 2.55 Å
O ×1 at 0.5037 0.0000 0.1036; neighbours 2 Li at 2.01 Å, 1 Sr at 2.48 Å, 4 La at 2.62–3.22 Å
O ×1 at 0.1291 0.5000 0.0775; neighbours 1 Li at 1.89 Å, 5 La at 2.56–2.72 Å
Volume 328.6 Å³ per formula unit, formation energy -3.202 eV/atom

Sm2HgTl
Space group Fm-3m (No. 225), 16 atoms in the conventional cell
Cell: a = 7.558 Å
Sm ×8 at 0.2500 0.2500 0.7500; neighbours 4 Hg at 3.27 Å, 4 Tl at 3.27 Å, 6 Sm at 3.78 Å
Tl ×4 at 0.5000 0.0000 0.0000; neighbours 8 Sm at 3.27 Å
Hg ×4 at 0.0000 0.0000 0.0000; neighbours 8 Sm at 3.27 Å
Volume 107.9 Å³ per formula unit, formation energy -0.613 eV/atom
Same arrangement of atoms: Ce2AgPb, MgPm2Ga, Y2AgGa, LiAc2Sn

MnNiAl2
Space group P4/mmm (No. 123), 4 atoms in the conventional cell
Cell: a = 2.806 Å, c = 6.408 Å
Mn ×1 at 0.0000 0.0000 0.0000; neighbours 8 Al at 2.62 Å, 4 Mn at 2.81 Å, 2 Ni at 3.20 Å
Al ×2 at 0.5000 0.5000 0.7333; neighbours 4 Ni at 2.48 Å, 4 Mn at 2.62 Å, 5 Al at 2.81–2.99 Å
Ni ×1 at 0.0000 0.0000 0.5000; neighbours 8 Al at 2.48 Å, 4 Ni at 2.81 Å, 2 Mn at 3.20 Å
Volume 50.5 Å³ per formula unit, formation energy -0.462 eV/atom

Zr3Cd
Space group Pm-3m (No. 221), 4 atoms in the conventional cell
Cell: a = 4.426 Å
Zr ×3 at 0.0000 0.5000 0.5000; neighbours 8 Zr at 3.13 Å, 4 Cd at 3.13 Å
Cd ×1 at 0.0000 0.0000 0.0000; neighbours 12 Zr at 3.13 Å
Volume 86.7 Å³ per formula unit, formation energy -0.090 eV/atom
Same arrangement of atoms: Rb3Cd, Pd3Al, Nd3Eu, Lu3Cd

PbVF5
Space group P1 (No. 1), 56 atoms in the conventional cell
Cell: a = 7.352 Å, b = 10.904 Å, c = 10.915 Å, α = 83.69 °, β = 71.19 °, γ = 70.79 °
V ×1 at 0.2795 0.0095 0.9948; neighbours 6 F at 1.89–1.98 Å
V ×1 at 0.8536 0.8383 0.5158; neighbours 6 F at 1.90–1.99 Å
V ×1 at 0.2210 0.1368 0.4793; neighbours 6 F at 1.88–1.99 Å
V ×1 at 0.6765 0.5263 0.1572; neighbours 6 F at 1.89–2.00 Å
V ×1 at 0.3533 0.4872 0.8525; neighbours 6 F at 1.90–1.99 Å
V ×1 at 0.7700 0.0112 0.0013; neighbours 6 F at 1.87–1.98 Å
V ×1 at 0.5136 0.4995 0.5016; neighbours 6 F at 1.90–1.95 Å
V ×1 at 0.0233 0.4849 0.4994; neighbours 6 F at 1.89–1.96 Å
Pb ×1 at 0.7891 0.1706 0.2729; neighbours 9 F at 2.39–2.85 Å
Pb ×1 at 0.2624 0.8260 0.7150; neighbours 7 F at 2.29–2.84 Å
Pb ×1 at 0.9540 0.2877 0.8558; neighbours 6 F at 2.33–2.91 Å
Pb ×1 at 0.0522 0.7260 0.1805; neighbours 8 F at 2.42–2.68 Å
Pb ×1 at 0.6099 0.1733 0.6714; neighbours 8 F at 2.38–2.93 Å
Pb ×1 at 0.4106 0.8619 0.2941; neighbours 7 F at 2.29–2.92 Å
Pb ×1 at 0.7653 0.6934 0.8275; neighbours 8 F at 2.38–2.87 Å
Pb ×1 at 0.2606 0.3324 0.1661; neighbours 6 F at 2.32–2.83 Å
F ×1 at 0.1201 0.8071 0.3800; neighbours 1 V at 1.99 Å, 2 Pb at 2.29–2.68 Å
F ×1 at 0.3174 0.1923 0.5968; neighbours 1 V at 1.88 Å, 1 Pb at 2.48 Å
F ×1 at 0.9076 0.3939 0.1894; neighbours 1 V at 1.94 Å, 2 Pb at 2.39–2.81 Å
F ×1 at 0.4898 0.6166 0.8007; neighbours 1 V at 1.93 Å, 2 Pb at 2.54–2.63 Å
F ×1 at 0.7430 0.5177 0.5325; neighbours 2 V at 1.89 Å
F ×1 at 0.3003 0.4632 0.4663; neighbours 2 V at 1.89 Å
F ×1 at 0.4792 0.0300 0.0699; neighbours 2 V at 1.97 Å, 1 Pb at 2.90 Å
F ×1 at 0.9450 0.8674 0.6525; neighbours 1 V at 1.91 Å, 2 Pb at 2.53–2.87 Å
F ×1 at 0.4629 0.1420 0.3393; neighbours 1 V at 1.95 Å, 1 Pb at 2.39 Å
F ×1 at 0.8192 0.6495 0.1193; neighbours 1 V at 1.90 Å, 1 Pb at 2.42 Å
F ×1 at 0.5994 0.3552 0.8543; neighbours 1 V at 1.91 Å, 2 Pb at 2.47–2.93 Å
F ×1 at 0.7612 0.0197 0.4819; neighbours 1 V at 1.90 Å, 2 Pb at 2.52–2.65 Å
F ×1 at 0.3302 0.9474 0.5120; neighbours 1 V at 1.99 Å, 2 Pb at 2.45–2.47 Å
F ×1 at 0.7769 0.4821 0.9692; neighbours 1 V at 2.00 Å, 2 Pb at 2.33–2.62 Å
F ×1 at 0.2706 0.5185 0.0418; neighbours 1 V at 1.99 Å, 2 Pb at 2.32–2.60 Å
F ×1 at 0.1500 0.0783 0.3463; neighbours 1 V at 1.92 Å, 2 Pb at 2.49–2.85 Å
F ×1 at 0.6049 0.8375 0.6548; neighbours 1 V at 1.97 Å, 2 Pb at 2.43–2.64 Å
F ×1 at 0.2105 0.3641 0.9017; neighbours 1 V at 1.90 Å, 1 Pb at 2.50 Å
F ×1 at 0.4455 0.6630 0.1425; neighbours 1 V at 1.89 Å, 2 Pb at 2.64–2.77 Å
F ×1 at 0.0630 0.9918 0.9343; neighbours 2 V at 1.98 Å, 1 Pb at 2.84 Å
F ×1 at 0.6701 0.3225 0.4510; neighbours 1 V at 1.93 Å, 2 Pb at 2.44–2.75 Å
F ×1 at 0.3614 0.6716 0.5605; neighbours 1 V at 1.90 Å, 1 Pb at 2.29 Å
F ×1 at 0.9849 0.4329 0.6767; neighbours 1 V at 1.91 Å, 1 Pb at 2.38 Å
F ×1 at 0.0709 0.5337 0.3175; neighbours 1 V at 1.95 Å, 2 Pb at 2.43–2.61 Å
F ×1 at 0.7519 0.0894 0.8427; neighbours 1 V at 1.87 Å, 1 Pb at 2.38 Å
F ×1 at 0.7912 0.9464 0.1678; neighbours 1 V at 1.91 Å, 2 Pb at 2.56–2.81 Å
F ×1 at 0.8335 0.8445 0.9381; neighbours 1 V at 1.87 Å, 1 Pb at 2.41 Å
F ×1 at 0.7157 0.1818 0.0645; neighbours 1 V at 1.93 Å, 2 Pb at 2.48–2.79 Å
F ×1 at 0.9543 0.6583 0.5660; neighbours 2 V at 1.94 Å, 1 Pb at 2.75 Å
F ×1 at 0.0966 0.3147 0.4230; neighbours 2 V at 1.96–1.98 Å, 1 Pb at 2.68 Å
F ×1 at 0.5841 0.5848 0.3362; neighbours 2 V at 1.93–1.95 Å, 1 Pb at 2.92 Å
F ×1 at 0.4284 0.4262 0.6735; neighbours 2 V at 1.95–1.98 Å, 1 Pb at 2.64 Å
F ×1 at 0.1887 0.9247 0.1545; neighbours 1 V at 1.91 Å, 2 Pb at 2.47–2.62 Å
F ×1 at 0.3607 0.0935 0.8354; neighbours 1 V at 1.89 Å, 1 Pb at 2.43 Å
F ×1 at 0.1035 0.1708 0.0714; neighbours 1 V at 1.90 Å, 3 Pb at 2.63–2.91 Å
F ×1 at 0.4408 0.8445 0.9214; neighbours 1 V at 1.89 Å, 1 Pb at 2.38 Å
F ×1 at 0.9764 0.1503 0.6110; neighbours 1 V at 1.88 Å, 1 Pb at 2.49 Å
F ×1 at 0.7753 0.7866 0.3846; neighbours 1 V at 1.90 Å, 1 Pb at 2.46 Å
F ×1 at 0.1277 0.6250 0.8280; neighbours 1 V at 1.91 Å, 2 Pb at 2.52–2.71 Å
F ×1 at 0.5427 0.3953 0.2059; neighbours 1 V at 1.93 Å, 2 Pb at 2.56–2.71 Å
Volume 97.8 Å³ per formula unit, formation energy -2.816 eV/atom

RbMo3S3
Space group P6_3/m (No. 176), 14 atoms in the conventional cell
Cell: a = 8.896 Å, c = 4.409 Å
Rb ×2 at 0.3333 0.6667 0.7500; neighbours 9 S at 3.40–3.47 Å
Mo ×6 at 0.9713 0.8157 0.2500; neighbours 4 S at 2.48–2.58 Å, 6 Mo at 2.65–2.68 Å
S ×6 at 0.9441 0.6533 0.7500; neighbours 4 Mo at 2.48–2.58 Å, 3 Rb at 3.40–3.47 Å
Volume 151.1 Å³ per formula unit, formation energy -0.895 eV/atom
Same arrangement of atoms: TlMo3Se3, CsMo3S3, KMo3S3